## Crystal structures (calculated, ±0.05 eV per atom)

ZnZr3N
Space group Cmcm (No. 63), 20 atoms in the conventional cell
Cell: a = 3.344 Å, b = 11.403 Å, c = 8.874 Å
Zr ×8 at 0.5000 0.3731 0.0473; neighbours 2 N at 2.25 Å, 3 Zn at 2.85–2.97 Å, 5 Zr at 3.01–3.25 Å
Zr ×4 at 0.5000 0.0488 0.2500; neighbours 2 N at 2.29 Å, 3 Zn at 2.80–3.45 Å, 10 Zr at 3.17–3.34 Å
Zn ×4 at 0.0000 0.2459 0.2500; neighbours 9 Zr at 2.80–3.45 Å
N ×4 at 0.0000 0.5000 0.0000; neighbours 6 Zr at 2.25–2.29 Å
Volume 84.6 Å³ per formula unit, formation energy -4.84 eV per formula unit

---

Dy3Ir2
Space group I4/mcm (No. 140), 140 atoms in the conventional cell
Cell: a = 11.113 Å, c = 24.865 Å
Dy ×32 at 0.0713 0.2070 0.4273; neighbours 6 Ir at 2.87–3.36 Å, 9 Dy at 3.44–3.70 Å
Dy ×32 at 0.2125 0.0782 0.3053; neighbours 6 Ir at 2.74–3.39 Å, 10 Dy at 3.25–4.78 Å
Dy ×8 at 0.3448 0.8448 0.0000; neighbours 5 Ir at 2.68–3.95 Å, 10 Dy at 3.46–3.72 Å
Dy ×8 at 0.5000 0.0000 0.3870; neighbours 6 Ir at 2.87–3.17 Å, 11 Dy at 3.41–3.89 Å
Dy ×4 at 0.5000 0.0000 0.2500; neighbours 4 Ir at 2.91 Å, 10 Dy at 3.41–3.58 Å
Ir ×16 at 0.8178 0.3178 0.3936; neighbours 8 Dy at 2.68–3.19 Å, 1 Ir at 3.24 Å
Ir ×16 at 0.6560 0.1560 0.3129; neighbours 10 Dy at 2.91–3.39 Å, 1 Ir at 3.24 Å
Ir ×8 at 0.5932 0.0932 0.5000; neighbours 9 Dy at 2.84–3.95 Å, 1 Ir at 2.93 Å
Ir ×8 at 0.0000 0.0000 0.3660; neighbours 8 Dy at 2.87–2.94 Å, 2 Ir at 2.89–3.33 Å
Ir ×4 at 0.5000 0.5000 0.0000; neighbours 8 Dy at 3.03 Å, 2 Ir at 3.33 Å
Ir ×4 at 0.0000 0.0000 0.2500; neighbours 8 Dy at 2.87 Å, 2 Ir at 2.89 Å
Volume 109.7 Å³ per formula unit, formation energy -3.80 eV per formula unit

---

CrCo3
Space group Pm-3m (No. 221), 4 atoms in the conventional cell
Cell: a = 3.501 Å
Cr ×1 at 0.0000 0.0000 0.0000; neighbours 12 Co at 2.48 Å
Co ×3 at 0.5000 0.5000 0.0000; neighbours 8 Co at 2.48 Å, 4 Cr at 2.48 Å
Volume 42.9 Å³ per formula unit, formation energy 0.36 eV per formula unit

---

Pb2InI5
Space group I4/mcm (No. 140), 32 atoms in the conventional cell
Cell: a = 8.792 Å, c = 14.857 Å
In ×4 at 0.0000 0.0000 0.2500; neighbours 10 I at 3.68–3.71 Å
Pb ×8 at 0.6621 0.1621 0.5000; neighbours 8 I at 3.11–3.51 Å
I ×16 at 0.6558 0.1558 0.1431; neighbours 3 Pb at 3.11–3.51 Å, 2 In at 3.68 Å
I ×4 at 0.0000 0.0000 0.0000; neighbours 4 Pb at 3.30 Å, 2 In at 3.71 Å
Volume 287.1 Å³ per formula unit, formation energy -4.65 eV per formula unit

---

SrEuBiSbO6
Space group P-1 (No. 2), 20 atoms in the conventional cell
Cell: a = 5.826 Å, b = 5.975 Å, c = 8.307 Å, α = 90.08 °, β = 90.15 °, γ = 90.00 °
Sr ×2 at 0.4883 0.5468 0.7492; neighbours 8 O at 2.49–2.97 Å
Eu ×2 at 0.0128 0.0465 0.7504; neighbours 8 O at 2.48–2.97 Å
Bi ×1 at 0.0000 0.5000 0.0000; neighbours 6 O at 2.32–2.34 Å
Bi ×1 at 0.5000 0.0000 0.5000; neighbours 6 O at 2.32–2.34 Å
Sb ×1 at 0.5000 0.0000 0.0000; neighbours 6 O at 1.99 Å
Sb ×1 at 0.0000 0.5000 0.5000; neighbours 6 O at 1.99 Å
O ×2 at 0.7750 0.1867 0.0477; neighbours 1 Sb at 1.99 Å, 1 Bi at 2.32 Å, 2 Eu at 2.51–2.95 Å, 1 Sr at 2.78 Å
O ×2 at 0.7240 0.6861 0.4547; neighbours 1 Sb at 1.99 Å, 1 Bi at 2.32 Å, 2 Sr at 2.51–2.93 Å, 1 Eu at 2.80 Å
O ×2 at 0.6813 0.7265 0.0545; neighbours 1 Sb at 2.00 Å, 1 Bi at 2.34 Å, 2 Sr at 2.51–2.97 Å, 1 Eu at 2.76 Å
O ×2 at 0.8193 0.2257 0.4452; neighbours 1 Sb at 2.00 Å, 1 Bi at 2.34 Å, 2 Eu at 2.50–2.97 Å, 1 Sr at 2.77 Å
O ×2 at 0.5970 0.9659 0.7714; neighbours 1 Sb at 1.99 Å, 1 Bi at 2.33 Å, 1 Eu at 2.48 Å, 1 Sr at 2.59 Å
O ×2 at 0.9063 0.4636 0.7288; neighbours 1 Sb at 1.99 Å, 1 Bi at 2.33 Å, 1 Sr at 2.49 Å, 1 Eu at 2.58 Å
Volume 144.6 Å³ per formula unit, formation energy -22.76 eV per formula unit

---

NaSr3NdTi5O15
Space group P1 (No. 1), 50 atoms in the conventional cell
Cell: a = 5.475 Å, b = 5.475 Å, c = 19.679 Å, α = 97.96 °, β = 97.93 °, γ = 90.18 °
Na ×1 at 0.1989 0.1835 0.3990; neighbours 11 O at 2.39–3.02 Å
Na ×1 at 0.7925 0.7649 0.5976; neighbours 9 O at 2.42–3.03 Å
Sr ×1 at 0.8987 0.9060 0.7983; neighbours 12 O at 2.47–3.06 Å
Sr ×1 at 0.4999 0.5075 0.9992; neighbours 12 O at 2.57–2.90 Å
Sr ×1 at 0.3996 0.4039 0.7989; neighbours 12 O at 2.49–3.03 Å
Sr ×1 at 0.0976 0.1041 0.2002; neighbours 12 O at 2.53–3.04 Å
Sr ×1 at 0.9980 0.0075 0.9992; neighbours 12 O at 2.61–2.92 Å
Sr ×1 at 0.5971 0.6060 0.1995; neighbours 12 O at 2.54–3.09 Å
Nd ×1 at 0.6908 0.6975 0.3979; neighbours 12 O at 2.34–3.13 Å
Nd ×1 at 0.3030 0.2539 0.5974; neighbours 12 O at 2.42–3.30 Å
Ti ×1 at 0.2442 0.7251 0.4988; neighbours 6 O at 1.86–2.10 Å
Ti ×1 at 0.7527 0.2294 0.4989; neighbours 6 O at 1.86–2.10 Å
Ti ×1 at 0.4483 0.9579 0.8972; neighbours 6 O at 1.90–2.01 Å
Ti ×1 at 0.3391 0.8274 0.6954; neighbours 6 O at 1.84–2.09 Å
Ti ×1 at 0.0469 0.5580 0.0988; neighbours 6 O at 1.89–2.03 Å
Ti ×1 at 0.9457 0.4577 0.8967; neighbours 6 O at 1.90–2.02 Å
Ti ×1 at 0.8513 0.3329 0.6941; neighbours 6 O at 1.87–2.03 Å
Ti ×1 at 0.6382 0.1473 0.3016; neighbours 6 O at 1.85–2.05 Å
Ti ×1 at 0.5464 0.0588 0.0995; neighbours 6 O at 1.89–2.01 Å
Ti ×1 at 0.1420 0.6435 0.3021; neighbours 6 O at 1.86–2.04 Å
O ×1 at 0.2646 0.7165 0.4028; neighbours 2 Ti at 1.90–1.99 Å, 2 Nd at 2.35–3.13 Å, 2 Na at 2.59–2.93 Å
O ×1 at 0.5418 0.9790 0.5147; neighbours 2 Ti at 1.88–2.10 Å, 1 Na at 2.42 Å, 2 Nd at 2.56–2.80 Å
O ×1 at 0.0313 0.0383 0.4924; neighbours 2 Ti at 1.86–2.09 Å, 1 Na at 2.39 Å, 2 Nd at 2.52–2.91 Å
O ×1 at 0.8678 0.3259 0.5990; neighbours 2 Ti at 1.88–1.98 Å, 2 Nd at 2.42–3.11 Å, 1 Na at 2.44 Å
O ×1 at 0.6493 0.1892 0.4024; neighbours 2 Ti at 1.89–1.96 Å, 2 Na at 2.46–3.02 Å, 2 Nd at 2.69–2.81 Å
O ×1 at 0.0853 0.6302 0.7102; neighbours 2 Ti at 1.84–2.03 Å, 2 Sr at 2.47–2.71 Å, 1 Na at 2.74 Å, 1 Nd at 3.17 Å
O ×1 at 0.4612 0.4701 0.5128; neighbours 2 Ti at 1.86–2.10 Å, 2 Nd at 2.42–3.13 Å, 2 Na at 2.66–2.77 Å
O ×1 at 0.5611 0.5637 0.6883; neighbours 2 Ti at 1.89–2.03 Å, 1 Nd at 2.55 Å, 1 Na at 2.68 Å, 2 Sr at 2.71–3.06 Å
O ×1 at 0.9495 0.5406 0.4855; neighbours 2 Ti at 1.87–2.08 Å, 2 Nd at 2.34–3.30 Å, 2 Na at 2.63–2.88 Å
O ×1 at 0.4369 0.9088 0.7988; neighbours 2 Ti at 1.91–2.02 Å, 4 Sr at 2.53–2.95 Å
O ×1 at 0.2419 0.8117 0.5990; neighbours 2 Ti at 1.89–1.96 Å, 2 Nd at 2.45–3.07 Å, 2 Na at 2.47–3.03 Å
O ×1 at 0.7010 0.2102 0.9077; neighbours 2 Ti at 1.92–1.96 Å, 4 Sr at 2.62–2.87 Å
O ×1 at 0.1340 0.1365 0.7043; neighbours 2 Ti at 1.89–2.03 Å, 2 Sr at 2.49–2.82 Å, 1 Nd at 2.57 Å
O ×1 at 0.1948 0.1940 0.8952; neighbours 2 Ti at 1.90–1.99 Å, 4 Sr at 2.66–2.83 Å
O ×1 at 0.6157 0.0778 0.6855; neighbours 2 Ti at 1.87–2.09 Å, 1 Na at 2.55 Å, 1 Nd at 2.55 Å, 2 Sr at 2.80–3.03 Å
O ×1 at 0.0307 0.5088 0.0011; neighbours 2 Ti at 1.90–2.02 Å, 4 Sr at 2.57–2.90 Å
O ×1 at 0.8671 0.3928 0.7988; neighbours 2 Ti at 1.90–2.03 Å, 4 Sr at 2.56–2.92 Å
O ×1 at 0.3091 0.8032 0.1093; neighbours 2 Ti at 1.93–1.95 Å, 4 Sr at 2.56–2.92 Å
O ×1 at 0.7094 0.7087 0.9046; neighbours 2 Ti at 1.90–1.98 Å, 4 Sr at 2.64–2.84 Å
O ×1 at 0.8046 0.8034 0.0978; neighbours 2 Ti at 1.89–1.99 Å, 4 Sr at 2.70–2.77 Å
O ×1 at 0.2028 0.6931 0.8925; neighbours 2 Ti at 1.92–1.96 Å, 4 Sr at 2.61–2.88 Å
O ×1 at 0.6373 0.1122 0.2030; neighbours 2 Ti at 1.92–2.01 Å, 4 Sr at 2.53–2.95 Å
O ×1 at 0.4746 0.9938 0.0010; neighbours 2 Ti at 1.91–2.01 Å, 4 Sr at 2.61–2.87 Å
O ×1 at 0.9309 0.3932 0.3158; neighbours 2 Ti at 1.86–2.05 Å, 1 Na at 2.45 Å, 1 Nd at 2.64 Å, 2 Sr at 2.85–3.09 Å
O ×1 at 0.3017 0.3009 0.1062; neighbours 2 Ti at 1.89–1.99 Å, 4 Sr at 2.64–2.86 Å
O ×1 at 0.4370 0.4353 0.2991; neighbours 2 Ti at 1.93–1.98 Å, 1 Nd at 2.50 Å, 2 Sr at 2.54–2.92 Å, 1 Na at 2.99 Å
O ×1 at 0.7956 0.3018 0.0940; neighbours 2 Ti at 1.93–1.95 Å, 4 Sr at 2.66–2.82 Å
O ×1 at 0.0725 0.5909 0.2036; neighbours 2 Ti at 1.90–2.03 Å, 4 Sr at 2.60–2.89 Å
O ×1 at 0.8791 0.8774 0.3115; neighbours 2 Ti at 1.94–2.00 Å, 1 Nd at 2.42 Å, 1 Na at 2.68 Å, 2 Sr at 2.75–3.04 Å
O ×1 at 0.3807 0.9193 0.2925; neighbours 2 Ti at 1.85–2.04 Å, 2 Sr at 2.54–2.73 Å, 1 Na at 2.69 Å, 1 Nd at 2.90 Å
Volume 289.3 Å³ per formula unit, formation energy -85.06 eV per formula unit

---

## Crystal structures (±3 kJ/mol per atom)

ZnHf3F6
Space group Cm (No. 8), 20 atoms in the conventional cell
Cell: a = 8.171 Å, b = 7.183 Å, c = 5.578 Å, β = 109.90 °
Hf ×4 at 0.1878 0.2792 0.9912; neighbours 4 F at 2.05–2.27 Å
Hf ×2 at 0.4493 0.5000 0.4882; neighbours 5 F at 2.07–2.24 Å
Zn ×2 at 0.4615 0.5000 0.9826
F ×4 at 0.1571 0.1798 0.6327; neighbours 2 Hf at 2.06 Å
F ×2 at 0.6629 0.0000 0.2678; neighbours 3 Hf at 2.24–2.27 Å
F ×4 at 0.3527 0.2305 0.3544; neighbours 2 Hf at 2.05–2.13 Å
F ×2 at 0.5312 0.0000 0.8049; neighbours 2 Hf at 2.08 Å
Volume 153.9 Å³ per formula unit, formation energy -2490 kJ/mol

Li3Co2SnO6
Space group Cm (No. 8), 24 atoms in the conventional cell
Cell: a = 12.902 Å, b = 2.962 Å, c = 5.910 Å, β = 102.48 °
Li ×2 at 0.4928 0.5000 0.9931; neighbours 6 O at 1.99–2.38 Å
Li ×2 at 0.1817 0.5000 0.3280; neighbours 6 O at 1.98–2.40 Å
Li ×2 at 0.3230 0.0000 0.6858; neighbours 6 O at 2.06–2.36 Å
Co ×2 at 0.1696 0.5000 0.8498; neighbours 6 O at 2.02–2.23 Å
Co ×2 at 0.3323 0.0000 0.1596; neighbours 6 O at 1.90–2.00 Å
Sn ×2 at 0.0010 0.0000 0.4960; neighbours 6 O at 2.00–2.07 Å
O ×2 at 0.1598 0.0000 0.5872; neighbours 1 Sn at 2.00 Å, 3 Li at 2.06–2.19 Å, 2 Co at 2.13 Å
O ×2 at 0.3352 0.5000 0.9475; neighbours 3 Co at 1.95–2.09 Å, 3 Li at 1.99–2.12 Å
O ×2 at 0.3385 0.5000 0.3850; neighbours 3 Li at 1.98–2.36 Å, 2 Co at 1.98 Å, 1 Sn at 2.06 Å
O ×2 at 0.4913 0.0000 0.2479; neighbours 1 Co at 2.00 Å, 2 Sn at 2.07 Å, 3 Li at 2.12–2.40 Å
O ×2 at 0.4932 0.0000 0.7324; neighbours 2 Sn at 2.05 Å, 3 Li at 2.14 Å, 1 Co at 2.23 Å
O ×2 at 0.1818 0.0000 0.0877; neighbours 3 Co at 1.90–2.02 Å, 3 Li at 2.05–2.38 Å
Volume 110.2 Å³ per formula unit, formation energy -2108 kJ/mol

Nd5Si3O13
Space group P6_3/m (No. 176), 42 atoms in the conventional cell
Cell: a = 9.534 Å, c = 7.057 Å
Nd ×6 at 0.2420 0.0098 0.2500; neighbours 7 O at 2.26–2.65 Å
Nd ×4 at 0.6667 0.3333 0.9998; neighbours 9 O at 2.44–2.82 Å
Si ×6 at 0.0290 0.6302 0.2500; neighbours 4 O at 1.62 Å
O ×12 at 0.0923 0.7498 0.4338; neighbours 1 Si at 1.63 Å, 3 Nd at 2.40–2.82 Å
O ×6 at 0.1215 0.5260 0.2500; neighbours 1 Si at 1.63 Å, 3 Nd at 2.43–2.51 Å
O ×6 at 0.4813 0.3151 0.2500; neighbours 1 Si at 1.62 Å, 3 Nd at 2.44–2.65 Å
O ×2 at 0.0000 0.0000 0.2500; neighbours 3 Nd at 2.26 Å
Volume 277.8 Å³ per formula unit, formation energy -7265 kJ/mol
Same arrangement of atoms: Nd5Ge3O13, Pr5Si3O13, Sr5As3O13, Ca5P3O13

C
Space group P-3m1 (No. 164), 4 atoms in the conventional cell
Cell: a = 2.456 Å, c = 18.262 Å
C ×2 at 0.0000 0.0000 0.5913; neighbours 3 C at 1.42 Å
C ×2 at 0.3333 0.6667 0.4087; neighbours 3 C at 1.42 Å
Volume 23.9 Å³ per formula unit, formation energy 3 kJ/mol

Na5Sc3TiSi3S3O24
Space group P1 (No. 1), 117 atoms in the conventional cell
Cell: a = 8.857 Å, b = 8.870 Å, c = 22.080 Å, α = 89.02 °, β = 89.62 °, γ = 60.13 °
Na: neighbours 4 to 9 O at 2.27–3.05 Å
Sc: neighbours 6 O at 1.90–2.32 Å
Ti: neighbours 6 O at 1.81–2.31 Å
Si: neighbours 4 O at 1.58–1.70 Å
S: neighbours 4 O at 1.45–1.50 Å
O: neighbours 0 to 1 S at 1.45–1.50 Å, 0 to 1 Sc at 1.90–2.32 Å, 0 to 3 Na at 2.27–3.05 Å, 0 to 1 Si at 1.58–1.70 Å, 0 to 1 Ti at 1.81–2.31 Å
Volume 501.3 Å³ per formula unit, formation energy -10123 kJ/mol

Al2SiO5
Space group C2/c (No. 15), 32 atoms in the conventional cell
Cell: a = 9.362 Å, b = 4.651 Å, c = 6.593 Å, β = 111.94 °
Al ×8 at 0.8667 0.0096 0.7729; neighbours 6 O at 1.78–2.06 Å
Si ×4 at 0.5000 0.0000 0.0000; neighbours 6 O at 1.73–1.86 Å
O ×4 at 0.0000 0.3130 0.2500; neighbours 2 Si at 1.86 Å, 2 Al at 1.99 Å
O ×8 at 0.5814 0.3257 0.4519; neighbours 1 Si at 1.78 Å, 3 Al at 1.89–2.06 Å
O ×8 at 0.6804 0.8569 0.6451; neighbours 1 Si at 1.73 Å, 2 Al at 1.78–1.81 Å
Volume 66.6 Å³ per formula unit, formation energy -2551 kJ/mol